Polymorphs of Mg2V3O8 (computed, machine-learned potential, ±2 kcal/mol)

1) P31c, 136.7 Å³ per formula unit, energy above the lowest 0.4 kcal/mol; a = 5.794 Å, c = 9.405 Å
   Mg (0.667, 0.333, 0.015): 6 O at 2.07–2.09 Å
   Mg (0.667, 0.333, 0.429): 4 O at 1.94–1.97 Å
   V (0.677, 0.816, 0.245): 6 O at 1.74–2.06 Å, 2 V at 2.82 Å
   O (0.852, 0.177, 0.142): 2 V at 1.74–2.06 Å, 1 Mg at 2.09 Å
   O (0.505, 0.472, 0.864): 2 Mg at 1.94–2.07 Å, 2 V at 1.94–2.01 Å
   O (0.000, 0.000, 0.357): 3 V at 1.94 Å
   O (0.333, 0.667, 0.138): 1 Mg at 1.97 Å, 3 V at 2.00 Å

2) P6_3, 136.7 Å³ per formula unit, energy above the lowest 0.5 kcal/mol; a = 5.792 Å, c = 9.411 Å
   Mg (0.667, 0.333, 0.015): 6 O at 2.07–2.09 Å
   Mg (0.667, 0.333, 0.429): 4 O at 1.94–1.97 Å
   V (0.185, 0.323, 0.245): 6 O at 1.74–2.06 Å, 2 V at 2.82 Å
   O (0.000, 0.000, 0.357): 3 V at 1.94 Å
   O (0.333, 0.667, 0.138): 1 Mg at 1.97 Å, 3 V at 2.00 Å
   O (0.824, 0.149, 0.142): 2 V at 1.74–2.06 Å, 1 Mg at 2.09 Å
   O (0.506, 0.473, 0.864): 2 V at 1.93–2.02 Å, 2 Mg at 1.94–2.07 Å

3) C2/m, 133.1 Å³ per formula unit, energy above the lowest 0.0 kcal/mol; a = 10.520 Å, b = 5.742 Å, c = 4.760 Å, β = 112.2 °
   Mg (0.767, 0.500, 0.338): 6 O at 2.04–2.17 Å
   V (0.000, 0.000, 0.500): 6 O at 1.82–1.99 Å
   V (0.500, 0.790, 0.000): 6 O at 1.85–2.14 Å, 1 V at 2.41 Å
   O (0.613, 0.000, 0.915): 2 V at 1.85 Å, 1 Mg at 2.04 Å
   O (0.604, 0.500, 0.904): 3 V at 1.82–2.14 Å, 1 Mg at 2.13 Å
   O (0.884, 0.769, 0.604): 2 V at 1.85–1.99 Å, 2 Mg at 2.08–2.17 Å

Polymorphs of Mg2W3O8

A) Cm, 143.6 Å³ per formula unit, relative energy 7.4 kcal/mol
   Mg: 5 O at 1.94–2.14 Å
   W: 6 O at 1.99–2.11 Å, 2 W at 2.51–2.65 Å
   O: 0 to 2 Mg at 1.94–2.14 Å, 2 to 3 W at 1.99–2.11 Å
B) P6_3mc, 148.1 Å³ per formula unit, relative energy 0.0 kcal/mol
   Mg: 4 to 6 O at 1.88–2.19 Å
   W: 6 O at 2.00–2.08 Å, 2 W at 2.60 Å
   O: 2 to 3 W at 2.00–2.08 Å, 0 to 2 Mg at 1.88–2.19 Å

Polymorphs of Mg2WSbO6 (±6 kJ/mol)

A) P1, 137.4 Å³ per formula unit, relative energy 37.0 kJ/mol
   Mg: 5 O at 1.95–2.07 Å
   Sb: 4 O at 1.98–2.31 Å
   W: 6 O at 1.76–2.19 Å
   O: 1 W at 1.76–2.19 Å, 1 to 2 Mg at 1.95–2.07 Å, 0 to 1 Sb at 1.98–2.31 Å

B) P1, 132.3 Å³ per formula unit, relative energy 0.0 kJ/mol
   Mg: 5 to 6 O at 2.00–2.18 Å
   Sb: 3 O at 1.91–1.98 Å
   W: 5 O at 1.81–2.13 Å
   O: 0 to 1 Sb at 1.91–1.98 Å, 1 to 2 Mg at 2.00–2.18 Å, 0 to 1 W at 1.81–2.13 Å

C) Pc, 112.6 Å³ per formula unit, relative energy 21.6 kJ/mol
   Mg: 6 O at 2.04–2.23 Å
   Sb: 3 O at 2.00–2.06 Å
   W: 6 O at 1.85–2.18 Å
   O: 1 W at 1.85–2.18 Å, 2 Mg at 2.04–2.23 Å, 0 to 1 Sb at 2.00–2.06 Å

Polymorphs of Mg2Zn (±0.5 kcal/mol)

1) P-62m, 58.7 Å³ per formula unit, energy above the lowest 2.3 kcal/mol; a = 5.354 Å, c = 4.726 Å
   Mg (0.648, 0.000, 0.000): 4 Zn at 2.93 Å, 8 Mg at 3.01–3.26 Å
   Mg (0.000, 0.000, 0.500): 6 Mg at 3.02 Å, 6 Zn at 3.09 Å
   Zn (0.333, 0.667, 0.500): 9 Mg at 2.93–3.09 Å

2) C2/m, 59.1 Å³ per formula unit, energy above the lowest 1.1 kcal/mol; a = 10.391 Å, b = 3.123 Å, c = 7.906 Å, β = 112.8 °
   Mg (0.660, 0.500, 0.091): 2 Zn at 2.85 Å, 10 Mg at 3.08–3.24 Å
   Mg (0.993, 0.500, 0.294): 5 Zn at 2.90–3.03 Å, 8 Mg at 3.12–3.24 Å
   Zn (0.807, 0.000, 0.410): 2 Zn at 2.68 Å, 7 Mg at 2.85–3.03 Å

3) Cmcm, 58.2 Å³ per formula unit, energy above the lowest 0.2 kcal/mol; a = 3.113 Å, b = 15.415 Å, c = 4.848 Å
   Mg (0.000, 0.906, 0.250): 6 Zn at 2.82–2.93 Å, 6 Mg at 3.07–3.31 Å
   Mg (0.500, 0.717, 0.250): 2 Zn at 2.89 Å, 10 Mg at 3.06–3.31 Å
   Zn (0.000, 0.558, 0.250): 8 Mg at 2.82–2.93 Å, 2 Zn at 3.02 Å

4) I4/mmm, 58.5 Å³ per formula unit, energy above the lowest 0.0 kcal/mol; a = 3.172 Å, c = 11.622 Å
   Mg (0.000, 0.000, 0.850): 4 Zn at 2.84 Å, 9 Mg at 3.17–3.49 Å
   Zn (0.000, 0.000, 0.500): 8 Mg at 2.84 Å

5) Cmcm, 59.4 Å³ per formula unit, energy above the lowest 2.9 kcal/mol; a = 3.102 Å, b = 15.293 Å, c = 5.011 Å
   Mg (0.000, 0.876, 0.250): 4 Zn at 2.84–2.90 Å, 8 Mg at 3.10–3.22 Å
   Mg (0.000, 0.560, 0.250): 2 Zn at 2.89 Å, 10 Mg at 3.10–3.22 Å
   Zn (0.500, 0.720, 0.250): 6 Mg at 2.84–2.90 Å

6) P-3m1, 60.0 Å³ per formula unit, energy above the lowest 3.3 kcal/mol; a = 3.118 Å, c = 14.246 Å
   Mg (0.667, 0.333, 0.776): 3 Zn at 2.84 Å, 9 Mg at 3.12–3.18 Å
   Mg (0.333, 0.667, 0.592): 12 Mg at 3.12–3.18 Å
   Zn (0.333, 0.667, 0.931): 3 Zn at 2.67 Å, 3 Mg at 2.84 Å

7) P-6m2, 59.6 Å³ per formula unit, energy above the lowest 2.6 kcal/mol; a = 3.125 Å, c = 14.102 Å
   Mg (0.667, 0.333, 0.500): 12 Mg at 3.12–3.18 Å
   Mg (0.333, 0.667, 0.315): 3 Zn at 2.85 Å, 9 Mg at 3.12–3.18 Å
   Mg (0.333, 0.667, 0.000): 6 Zn at 2.87 Å, 6 Mg at 3.12 Å
   Zn (0.667, 0.333, 0.158): 6 Mg at 2.85 Å

8) R32, 58.8 Å³ per formula unit, energy above the lowest 2.8 kcal/mol; a = 5.296 Å, c = 14.540 Å
   Mg (0.000, 0.672, 0.000): 4 Zn at 2.97–3.02 Å, 8 Mg at 3.01–3.08 Å
   Mg (0.667, 0.333, 0.833): 6 Mg at 3.01 Å, 6 Zn at 3.06 Å
   Zn (0.000, 0.000, 0.834): 9 Mg at 2.97–3.06 Å

Polymorphs of Mg30BiBO32 (±10 kcal/mol)

1) P4mm, 610.4 Å³ per formula unit, relative energy 83.3 kcal/mol; a = 8.495 Å, c = 8.458 Å
   Mg: 6 O at 1.93–2.31 Å
   Bi: 6 O at 2.02–2.58 Å
   B: 1 O at 1.34 Å
   O: 4 to 6 Mg at 1.93–2.31 Å, 0 to 1 Bi at 2.02–2.58 Å, 0 to 1 B at 1.34 Å
2) Pmm2, 608.3 Å³ per formula unit, relative energy 0.0 kcal/mol; a = 8.413 Å, b = 8.542 Å, c = 8.464 Å
   Mg: 6 O at 1.92–2.38 Å
   Bi: 4 O at 2.26–2.34 Å
   B: 3 O at 1.36–1.47 Å
   O: 4 to 6 Mg at 1.92–2.38 Å, 0 to 1 Bi at 2.26–2.34 Å, 0 to 1 B at 1.36–1.47 Å

Polymorphs of Mg30CdSnO32 (±40 kJ/mol)

a) P4/mmm, 613.2 Å³ per formula unit, energy above the lowest 0.0 kJ/mol
   Mg: 6 O at 1.95–2.17 Å
   Cd: 6 O at 2.21–2.24 Å
   Sn: 6 O at 2.28 Å
   O: 5 to 6 Mg at 1.95–2.17 Å, 0 to 1 Sn at 2.28 Å, 0 to 1 Cd at 2.21–2.24 Å

b) P4/mmm, 614.9 Å³ per formula unit, energy above the lowest 28.2 kJ/mol
   Mg: 6 O at 1.95–2.19 Å
   Cd: 6 O at 2.08–2.26 Å
   Sn: 6 O at 2.18–2.30 Å
   O: 4 to 6 Mg at 1.95–2.19 Å, 0 to 1 Sn at 2.18–2.30 Å, 0 to 1 Cd at 2.08–2.26 Å